Crystal structures (computed, ±0.05 eV/atom)

### Li2VPO5
Space group P-1 (No. 2), 36 atoms in the conventional cell
Cell: a = 7.047 Å, b = 7.173 Å, c = 7.697 Å, α = 90.14 °, β = 90.58 °, γ = 116.39 °
Li ×1 at 0.5000 0.5000 0.5000; neighbours 6 O at 2.03–2.10 Å
Li ×1 at 0.5000 0.0000 0.0000; neighbours 6 O at 2.08–2.14 Å
Li ×2 at 0.2521 0.1271 0.5596; neighbours 5 O at 1.87–2.40 Å
Li ×2 at 0.8238 0.3533 0.9448; neighbours 5 O at 1.89–2.25 Å
Li ×2 at 0.1394 0.4102 0.5520; neighbours 6 O at 1.94–2.42 Å
V ×2 at 0.0095 0.7653 0.7576; neighbours 6 O at 1.89–2.17 Å
V ×2 at 0.5093 0.7498 0.7530; neighbours 6 O at 1.90–2.11 Å
P ×2 at 0.7451 0.2278 0.6149; neighbours 4 O at 1.52–1.54 Å
P ×2 at 0.2418 0.2719 0.8861; neighbours 4 O at 1.52–1.56 Å
O ×2 at 0.0933 0.5571 0.3156; neighbours 1 P at 1.54 Å, 3 Li at 2.04–2.20 Å, 1 V at 2.17 Å
O ×2 at 0.6591 0.0781 0.7658; neighbours 1 P at 1.52 Å, 2 Li at 2.08–2.25 Å, 1 V at 2.11 Å
O ×2 at 0.4291 0.7450 0.4879; neighbours 1 P at 1.54 Å, 3 Li at 2.03–2.42 Å, 1 V at 2.11 Å
O ×2 at 0.8708 0.1572 0.4922; neighbours 1 P at 1.53 Å, 2 Li at 1.87–2.00 Å, 1 V at 2.08 Å
O ×2 at 0.7318 0.2269 0.1633; neighbours 2 Li at 1.89–2.12 Å, 2 V at 1.89 Å
O ×2 at 0.1046 0.0686 0.7896; neighbours 1 P at 1.53 Å, 1 V at 1.98 Å, 1 Li at 2.01 Å
O ×2 at 0.4145 0.2506 0.9921; neighbours 1 P at 1.52 Å, 1 V at 2.03 Å, 1 Li at 2.14 Å
O ×2 at 0.7413 0.7172 0.6435; neighbours 3 Li at 1.91–2.12 Å, 2 V at 1.95 Å
O ×2 at 0.6628 0.5690 0.2636; neighbours 1 P at 1.56 Å, 3 Li at 1.94–2.40 Å, 1 V at 2.06 Å
O ×2 at 0.1088 0.3433 0.0010; neighbours 1 P at 1.54 Å, 2 Li at 2.05–2.08 Å, 1 V at 2.05 Å
Volume 87.1 Å³ per formula unit, formation energy -2.572 eV/atom

### TbIr3B2
Space group P6/mmm (No. 191), 6 atoms in the conventional cell
Cell: a = 5.434 Å, c = 3.107 Å
Tb ×1 at 0.0000 0.0000 0.5000; neighbours 2 Tb at 3.11 Å, 12 Ir at 3.13 Å, 6 B at 3.14 Å
B ×2 at 0.6667 0.3333 0.5000; neighbours 6 Ir at 2.21 Å, 3 Tb at 3.14 Å
Ir ×3 at 0.0000 0.5000 0.0000; neighbours 4 B at 2.21 Å, 6 Ir at 2.72–3.11 Å, 4 Tb at 3.13 Å
Volume 79.4 Å³ per formula unit, formation energy -0.654 eV/atom
Same arrangement of atoms: SmIr3B2, YRh3B2, HoRh3B2, TbRh3B2

### AgPtF6
Space group P-1 (No. 2), 16 atoms in the conventional cell
Cell: a = 4.969 Å, b = 4.991 Å, c = 10.027 Å, α = 77.35 °, β = 77.70 °, γ = 60.98 °
Ag ×1 at 0.5000 0.5000 0.5000; neighbours 6 F at 2.07–2.41 Å
Ag ×1 at 0.0000 0.0000 0.0000; neighbours 6 F at 2.09–2.43 Å
Pt ×2 at 0.6974 0.7855 0.7499; neighbours 6 F at 1.90–1.96 Å
F ×2 at 0.4180 0.8297 0.6300; neighbours 1 Pt at 1.93 Å, 1 Ag at 2.15 Å
F ×2 at 0.7598 0.1270 0.6349; neighbours 1 Pt at 1.96 Å, 1 Ag at 2.07 Å
F ×2 at 0.6454 0.4506 0.8627; neighbours 1 Pt at 1.90 Å, 1 Ag at 2.43 Å
F ×2 at 0.9860 0.7299 0.8684; neighbours 1 Pt at 1.93 Å, 1 Ag at 2.12 Å
F ×2 at 0.6447 0.9332 0.1319; neighbours 1 Pt at 1.95 Å, 1 Ag at 2.09 Å
F ×2 at 0.9692 0.4881 0.3648; neighbours 1 Pt at 1.90 Å, 1 Ag at 2.41 Å
Volume 105.3 Å³ per formula unit, formation energy -1.278 eV/atom

### KBi6IO9
Space group Ia-3d (No. 230), 272 atoms in the conventional cell
Cell: a = 17.162 Å
K ×16 at 0.5000 0.0000 0.0000; neighbours 6 O at 2.82 Å, 2 I at 3.72 Å
Bi ×48 at 0.2500 0.7375 0.0000; neighbours 4 O at 2.12–2.25 Å, 2 I at 3.60 Å
Bi ×48 at 0.3572 0.8928 0.1250; neighbours 5 O at 2.09–2.33 Å
I ×16 at 0.1250 0.1250 0.1250; neighbours 6 Bi at 3.60 Å, 2 K at 3.72 Å
O ×48 at 0.1250 0.2291 0.4791; neighbours 3 Bi at 2.09–2.25 Å
O ×96 at 0.4019 0.7489 0.3130; neighbours 3 Bi at 2.12–2.33 Å, 1 K at 2.82 Å
Volume 315.9 Å³ per formula unit, formation energy -1.276 eV/atom
Same arrangement of atoms: KBi6BrO9

### PbBiPO5
Space group P-1 (No. 2), 16 atoms in the conventional cell
Cell: a = 5.813 Å, b = 6.857 Å, c = 6.939 Å, α = 107.15 °, β = 108.75 °, γ = 101.58 °
Bi ×2 at 0.6105 0.2717 0.5513; neighbours 5 O at 2.09–2.36 Å
P ×2 at 0.1841 0.6576 0.8583; neighbours 4 O at 1.54 Å
Pb ×2 at 0.1651 0.1216 0.8279; neighbours 8 O at 2.42–2.87 Å
O ×2 at 0.2594 0.9928 0.4616; neighbours 2 Bi at 2.09–2.26 Å, 2 Pb at 2.42–2.70 Å
O ×2 at 0.9382 0.5812 0.3047; neighbours 1 P at 1.55 Å, 1 Bi at 2.36 Å, 1 Pb at 2.57 Å
O ×2 at 0.6639 0.3340 0.9111; neighbours 1 P at 1.54 Å, 1 Bi at 2.31 Å, 1 Pb at 2.76 Å
O ×2 at 0.3770 0.7841 0.7923; neighbours 1 P at 1.55 Å, 1 Bi at 2.33 Å, 2 Pb at 2.82–2.87 Å
O ×2 at 0.9734 0.7620 0.8552; neighbours 1 P at 1.54 Å, 2 Pb at 2.55–2.58 Å
Volume 118.3 Å³ per formula unit, formation energy -1.900 eV/atom

### CuDyW2O8
Space group P-1 (No. 2), 12 atoms in the conventional cell
Cell: a = 4.984 Å, b = 5.980 Å, c = 6.053 Å, α = 110.00 °, β = 113.07 °, γ = 91.61 °
Dy ×1 at 0.0000 0.0000 0.5000; neighbours 6 O at 2.26–2.31 Å
Cu ×1 at 0.5000 0.5000 0.5000; neighbours 2 O at 1.86 Å
W ×2 at 0.2460 0.6726 0.9825; neighbours 6 O at 1.77–2.21 Å
O ×2 at 0.5070 0.9341 0.2351; neighbours 1 W at 1.78 Å, 1 Dy at 2.28 Å
O ×2 at 0.0124 0.7888 0.7586; neighbours 1 W at 1.77 Å, 1 Dy at 2.31 Å
O ×2 at 0.5421 0.4793 0.2026; neighbours 1 Cu at 1.86 Å, 2 W at 1.87–2.21 Å
O ×2 at 0.9689 0.3305 0.8078; neighbours 2 W at 1.96–2.10 Å, 1 Dy at 2.26 Å
Volume 153.2 Å³ per formula unit, formation energy -2.427 eV/atom